# Crystal structure (calculated, ±0.03 eV/atom)

### ZnSnO3
Space group R3c (No. 161), 30 atoms in the conventional cell
Cell: a = 5.242 Å, c = 13.926 Å
Zn ×6 at 0.3333 0.6667 0.3823; neighbours 6 O at 2.00–2.30 Å
Sn ×6 at 0.3333 0.6667 0.6650; neighbours 6 O at 2.03–2.09 Å
O ×18 at 0.6806 0.6427 0.4291; neighbours 2 Zn at 2.00–2.30 Å, 2 Sn at 2.03–2.09 Å
Volume 55.2 Å³ per formula unit, formation energy -1.903 eV/atom